Relaxed crystal structures (calculated, ±0.03 eV per atom)

### Sr14Nb6O29
Space group P1 (No. 1), 49 atoms in the conventional cell
Cell: a = 5.965 Å, b = 5.980 Å, c = 24.377 Å, α = 85.35 °, β = 87.46 °, γ = 60.56 °
Sr ×1 at 0.6308 0.8576 0.9302; neighbours 7 O at 2.47–2.71 Å
Sr ×1 at 0.2929 0.5577 0.7694; neighbours 8 O at 2.45–3.36 Å
Sr ×1 at 0.3174 0.5040 0.9087; neighbours 6 O at 2.42–2.63 Å
Sr ×1 at 0.9560 0.2092 0.8322; neighbours 8 O at 2.54–3.36 Å
Sr ×1 at 0.8415 0.2210 0.5333; neighbours 6 O at 2.38–2.78 Å
Sr ×1 at 0.9765 0.2166 0.6896; neighbours 7 O at 2.38–3.32 Å
Sr ×1 at 0.6198 0.8819 0.6638; neighbours 7 O at 2.49–2.94 Å
Sr ×1 at 0.2880 0.2933 0.3145; neighbours 6 O at 2.44–2.61 Å
Sr ×1 at 0.9171 0.0625 0.1550; neighbours 7 O at 2.57–2.84 Å
Sr ×1 at 0.9482 0.9798 0.2987; neighbours 6 O at 2.42–2.59 Å
Sr ×1 at 0.0969 0.6086 0.4537; neighbours 6 O at 2.31–2.54 Å
Sr ×1 at 0.5855 0.7039 0.2192; neighbours 7 O at 2.56–2.76 Å
Sr ×1 at 0.6025 0.7245 0.0765; neighbours 6 O at 2.40–2.61 Å
Sr ×1 at 0.2387 0.4214 0.0539; neighbours 7 O at 2.46–2.67 Å
Nb ×1 at 0.0177 0.0586 0.9930; neighbours 5 O at 1.86–1.99 Å
Nb ×1 at 0.4626 0.8594 0.5015; neighbours 6 O at 1.80–2.18 Å
Nb ×1 at 0.6302 0.8821 0.7978; neighbours 6 O at 1.95–2.05 Å
Nb ×1 at 0.6095 0.6247 0.3788; neighbours 5 O at 1.85–2.01 Å
Nb ×1 at 0.3089 0.5857 0.6103; neighbours 5 O at 1.85–2.06 Å
Nb ×1 at 0.2577 0.3747 0.1857; neighbours 6 O at 1.97–2.04 Å
O ×1 at 0.8725 0.8270 0.0130; neighbours 1 Nb at 1.98 Å, 3 Sr at 2.44–2.50 Å
O ×1 at 0.9267 0.6467 0.8501; neighbours 1 Nb at 2.05 Å, 4 Sr at 2.52–2.75 Å
O ×1 at 0.5300 0.1780 0.8431; neighbours 1 Nb at 1.98 Å, 5 Sr at 2.42–3.36 Å
O ×1 at 0.2426 0.2087 0.9715; neighbours 1 Nb at 1.98 Å, 3 Sr at 2.44–2.48 Å
O ×1 at 0.3444 0.1150 0.7462; neighbours 1 Nb at 2.00 Å, 4 Sr at 2.43–2.92 Å
O ×1 at 0.8083 0.1973 0.9311; neighbours 1 Nb at 1.86 Å, 3 Sr at 2.54–2.71 Å
O ×1 at 0.7272 0.5775 0.7526; neighbours 1 Nb at 2.02 Å, 5 Sr at 2.53–3.36 Å
O ×1 at 0.3929 0.7962 0.8457; neighbours 1 Nb at 2.03 Å, 4 Sr at 2.43–2.70 Å
O ×1 at 0.6224 0.2802 0.6255; neighbours 1 Nb at 1.89 Å, 3 Sr at 2.49–2.54 Å
O ×1 at 0.2830 0.7418 0.6754; neighbours 1 Nb at 1.87 Å, 3 Sr at 2.45–2.55 Å
O ×1 at 0.8647 0.9703 0.7555; neighbours 1 Nb at 1.95 Å, 4 Sr at 2.38–2.94 Å
O ×1 at 0.0250 0.5390 0.6208; neighbours 1 Nb at 1.85 Å, 2 Sr at 2.53–2.57 Å
O ×1 at 0.7505 0.8888 0.5148; neighbours 1 Nb at 1.85 Å, 2 Sr at 2.38–2.45 Å
O ×1 at 0.2251 0.1924 0.4882; neighbours 1 Nb at 1.80 Å, 2 Sr at 2.31–2.43 Å
O ×1 at 0.7278 0.5501 0.4572; neighbours 2 Nb at 2.01–2.09 Å, 2 Sr at 2.39–2.45 Å
O ×1 at 0.3203 0.9141 0.5816; neighbours 2 Nb at 2.06–2.08 Å, 3 Sr at 2.68–3.32 Å
O ×1 at 0.3088 0.8576 0.4221; neighbours 2 Nb at 1.97–2.18 Å, 1 Sr at 2.45 Å
O ×1 at 0.3800 0.5695 0.5290; neighbours 2 Nb at 2.01–2.08 Å, 2 Sr at 2.47–2.51 Å
O ×1 at 0.6277 0.3179 0.3636; neighbours 1 Nb at 1.85 Å, 2 Sr at 2.47–2.59 Å
O ×1 at 0.5738 0.1336 0.2324; neighbours 1 Nb at 2.04 Å, 4 Sr at 2.50–2.62 Å
O ×1 at 0.1854 0.6501 0.2352; neighbours 1 Nb at 1.98 Å, 4 Sr at 2.42–2.84 Å
O ×1 at 0.9185 0.6357 0.3594; neighbours 1 Nb at 1.91 Å, 3 Sr at 2.44–2.54 Å
O ×1 at 0.0292 0.2791 0.2345; neighbours 1 Nb at 2.03 Å, 4 Sr at 2.49–2.69 Å
O ×1 at 0.4201 0.8337 0.3165; neighbours 1 Nb at 1.90 Å, 3 Sr at 2.46–2.56 Å
O ×1 at 0.3429 0.0793 0.1392; neighbours 1 Nb at 2.01 Å, 4 Sr at 2.51–2.70 Å
O ×1 at 0.3480 0.7279 0.9935; neighbours 1 Nb at 1.99 Å, 4 Sr at 2.57–2.61 Å
O ×1 at 0.9070 0.2460 0.0556; neighbours 1 Nb at 1.87 Å, 3 Sr at 2.57–2.65 Å
O ×1 at 0.4761 0.4730 0.1385; neighbours 1 Nb at 1.97 Å, 4 Sr at 2.40–2.76 Å
O ×1 at 0.9546 0.6166 0.1400; neighbours 1 Nb at 1.99 Å, 4 Sr at 2.45–2.74 Å
Volume 754.8 Å³ per formula unit, formation energy -153.87 eV per formula unit

---

### Sr6Nb2O11
Space group P1 (No. 1), 38 atoms in the conventional cell
Cell: a = 5.914 Å, b = 5.932 Å, c = 19.201 Å, α = 81.40 °, β = 89.18 °, γ = 60.20 °
Sr ×1 at 0.6879 0.7124 0.0782; neighbours 7 O at 2.46–2.75 Å
Sr ×1 at 0.3833 0.3345 0.1071; neighbours 6 O at 2.41–2.58 Å
Sr ×1 at 0.4108 0.2389 0.2901; neighbours 8 O at 2.53–3.37 Å
Sr ×1 at 0.0746 0.8622 0.3894; neighbours 6 O at 2.40–2.61 Å
Sr ×1 at 0.0502 0.9554 0.2059; neighbours 8 O at 2.53–3.34 Å
Sr ×1 at 0.1962 0.6342 0.5783; neighbours 7 O at 2.48–2.65 Å
Sr ×1 at 0.8432 0.2892 0.6072; neighbours 6 O at 2.39–2.59 Å
Sr ×1 at 0.8961 0.1880 0.7900; neighbours 8 O at 2.55–3.35 Å
Sr ×1 at 0.7646 0.5163 0.4190; neighbours 7 O at 2.47–2.74 Å
Sr ×1 at 0.5988 0.7606 0.8898; neighbours 6 O at 2.39–2.62 Å
Sr ×1 at 0.5456 0.9092 0.7062; neighbours 8 O at 2.57–3.37 Å
Sr ×1 at 0.2511 0.4248 0.9185; neighbours 7 O at 2.46–2.70 Å
Nb ×1 at 0.0467 0.9895 0.9983; neighbours 5 O at 1.87–1.98 Å
Nb ×1 at 0.7331 0.5963 0.2486; neighbours 6 O at 1.97–2.02 Å
Nb ×1 at 0.4007 0.0787 0.4984; neighbours 5 O at 1.87–1.98 Å
Nb ×1 at 0.2184 0.5438 0.7485; neighbours 6 O at 1.97–2.03 Å
O ×1 at 0.0233 0.5383 0.1846; neighbours 1 Nb at 2.01 Å, 5 Sr at 2.47–3.34 Å
O ×1 at 0.6309 0.4048 0.1911; neighbours 1 Nb at 1.99 Å, 4 Sr at 2.41–2.75 Å
O ×1 at 0.2797 0.1185 0.0241; neighbours 1 Nb at 1.98 Å, 3 Sr at 2.44–2.50 Å
O ×1 at 0.8607 0.0496 0.0793; neighbours 1 Nb at 1.87 Å, 3 Sr at 2.55–2.66 Å
O ×1 at 0.4850 0.9336 0.1873; neighbours 1 Nb at 1.99 Å, 4 Sr at 2.43–2.76 Å
O ×1 at 0.8410 0.7900 0.3019; neighbours 1 Nb at 1.97 Å, 5 Sr at 2.41–3.37 Å
O ×1 at 0.5904 0.0315 0.4179; neighbours 1 Nb at 1.87 Å, 3 Sr at 2.56–2.69 Å
O ×1 at 0.9774 0.2626 0.3130; neighbours 1 Nb at 2.00 Å, 4 Sr at 2.40–2.84 Å
O ×1 at 0.4452 0.6437 0.3134; neighbours 1 Nb at 2.02 Å, 4 Sr at 2.50–2.80 Å
O ×1 at 0.1724 0.4637 0.4701; neighbours 1 Nb at 1.98 Å, 3 Sr at 2.43–2.48 Å
O ×1 at 0.5287 0.1300 0.5792; neighbours 1 Nb at 1.87 Å, 3 Sr at 2.56–2.64 Å
O ×1 at 0.1220 0.3571 0.6863; neighbours 1 Nb at 2.01 Å, 4 Sr at 2.47–2.72 Å
O ×1 at 0.5558 0.6925 0.5258; neighbours 1 Nb at 1.98 Å, 3 Sr at 2.44–2.49 Å
O ×1 at 0.3804 0.6551 0.9996; neighbours 1 Nb at 1.98 Å, 4 Sr at 2.56–2.61 Å
O ×1 at 0.0677 0.0769 0.4992; neighbours 1 Nb at 1.97 Å, 4 Sr at 2.57–2.61 Å
O ×1 at 0.9953 0.8823 0.6856; neighbours 1 Nb at 1.98 Å, 5 Sr at 2.39–3.37 Å
O ×1 at 0.5187 0.4990 0.6910; neighbours 1 Nb at 2.00 Å, 4 Sr at 2.44–2.65 Å
O ×1 at 0.3014 0.7307 0.8134; neighbours 1 Nb at 2.00 Å, 4 Sr at 2.39–2.87 Å
O ×1 at 0.8940 0.7826 0.9710; neighbours 1 Nb at 1.98 Å, 3 Sr at 2.42–2.47 Å
O ×1 at 0.4536 0.1950 0.8115; neighbours 1 Nb at 2.03 Å, 5 Sr at 2.51–3.35 Å
O ×1 at 0.9150 0.6028 0.8033; neighbours 1 Nb at 1.97 Å, 4 Sr at 2.40–2.70 Å
O ×1 at 0.9078 0.2497 0.9181; neighbours 1 Nb at 1.87 Å, 3 Sr at 2.55–2.70 Å
Volume 288.3 Å³ per formula unit, formation energy -60.54 eV per formula unit

---

### SrNbO3
Space group Pm-3m (No. 221), 5 atoms in the conventional cell
Cell: a = 4.019 Å
Sr ×1 at 0.5000 0.5000 0.5000; neighbours 12 O at 2.84 Å
Nb ×1 at 0.0000 0.0000 0.0000; neighbours 6 O at 2.01 Å
O ×3 at 0.0000 0.5000 0.0000; neighbours 2 Nb at 2.01 Å, 4 Sr at 2.84 Å
Volume 64.9 Å³ per formula unit, formation energy -15.51 eV per formula unit
Same arrangement of atoms: AcTiO3, NaZnO3, CsRuO3, SmVO3

---

### SrNb6O16
Space group Cm (No. 8), 46 atoms in the conventional cell
Cell: a = 14.699 Å, b = 10.193 Å, c = 3.956 Å, β = 90.18 °
Sr ×2 at 0.1017 0.5000 0.5065; neighbours 11 O at 2.55–3.39 Å
Nb ×4 at 0.1852 0.8143 0.0610; neighbours 6 O at 1.78–2.18 Å
Nb ×4 at 0.9378 0.6812 0.9568; neighbours 6 O at 1.83–2.17 Å
Nb ×2 at 0.2918 0.5000 0.0493; neighbours 6 O at 1.81–2.16 Å
Nb ×2 at 0.5056 0.5000 0.9374; neighbours 7 O at 1.77–2.19 Å
O ×2 at 0.9921 0.5000 0.0048; neighbours 2 Nb at 2.02 Å, 2 Sr at 2.55 Å
O ×2 at 0.6445 0.5000 0.9906; neighbours 3 Nb at 2.00–2.05 Å
O ×4 at 0.8145 0.6454 0.9967; neighbours 2 Nb at 1.86–1.96 Å
O ×4 at 0.0472 0.1957 0.9995; neighbours 3 Nb at 2.04–2.10 Å
O ×4 at 0.1882 0.3737 0.9963; neighbours 2 Nb at 1.93–2.00 Å, 2 Sr at 2.65–2.71 Å
O ×2 at 0.5026 0.5000 0.4909; neighbours 2 Nb at 1.77–2.19 Å
O ×2 at 0.2808 0.5000 0.5038; neighbours 2 Nb at 1.81–2.16 Å, 1 Sr at 2.63 Å
O ×4 at 0.9561 0.3293 0.5008; neighbours 2 Nb at 1.83–2.17 Å, 1 Sr at 2.76 Å
O ×4 at 0.1853 0.8096 0.5096; neighbours 2 Nb at 1.78–2.18 Å, 1 Sr at 3.39 Å
O ×4 at 0.8912 0.1240 0.9876; neighbours 3 Nb at 1.95–2.11 Å
Volume 296.4 Å³ per formula unit, formation energy -67.57 eV per formula unit

---

### Sr2Nb2O7
Space group Pna2_1 (No. 33), 88 atoms in the conventional cell
Cell: a = 26.673 Å, b = 7.866 Å, c = 5.683 Å
O ×4 at 0.0338 0.8872 0.4310; neighbours 1 Nb at 1.86 Å, 3 Sr at 2.48–2.57 Å
O ×4 at 0.0523 0.8562 0.9538; neighbours 1 Nb at 1.79 Å, 3 Sr at 2.44–3.13 Å
O ×4 at 0.0999 0.6250 0.2944; neighbours 2 Nb at 2.02 Å, 2 Sr at 2.70 Å
O ×4 at 0.1386 0.9078 0.5498; neighbours 2 Nb at 1.84–2.33 Å, 3 Sr at 2.83–3.24 Å
O ×4 at 0.1575 0.8623 0.0541; neighbours 2 Nb at 1.94–2.10 Å, 2 Sr at 2.48–2.57 Å
O ×4 at 0.1988 0.6250 0.7306; neighbours 2 Nb at 2.00 Å, 3 Sr at 2.69–2.99 Å
O ×4 at 0.2965 0.6249 0.3127; neighbours 2 Nb at 2.00 Å, 3 Sr at 2.53–3.17 Å
O ×4 at 0.2423 0.8949 0.5001; neighbours 2 Nb at 1.98–2.25 Å, 4 Sr at 2.59–3.06 Å
O ×4 at 0.2571 0.8549 0.0006; neighbours 2 Nb at 1.96–2.26 Å, 4 Sr at 2.60–3.05 Å
O ×4 at 0.0374 0.3614 0.4405; neighbours 1 Nb at 1.84 Å, 3 Sr at 2.46–2.54 Å
O ×4 at 0.0487 0.3914 0.9643; neighbours 1 Nb at 1.82 Å, 3 Sr at 2.48–2.63 Å
O ×4 at 0.0985 0.1245 0.2051; neighbours 2 Nb at 2.00 Å, 3 Sr at 2.61–3.17 Å
O ×4 at 0.1401 0.3425 0.5454; neighbours 2 Nb at 1.84–2.30 Å, 3 Sr at 2.80–3.20 Å
O ×4 at 0.1573 0.3879 0.0522; neighbours 2 Nb at 1.96–2.08 Å, 2 Sr at 2.48–2.59 Å
Sr ×4 at 0.0390 0.6252 0.6740; neighbours 7 O at 2.44–2.70 Å
Sr ×4 at 0.2007 0.6248 0.2567; neighbours 12 O at 2.48–3.24 Å
Sr ×4 at 0.3041 0.6246 0.7560; neighbours 12 O at 2.53–3.17 Å
Sr ×4 at 0.4492 0.6222 0.2162; neighbours 10 O at 2.47–3.17 Å
Nb ×4 at 0.0873 0.8723 0.2223; neighbours 6 O at 1.79–2.33 Å
Nb ×4 at 0.1915 0.8776 0.7523; neighbours 6 O at 1.84–2.26 Å
Nb ×4 at 0.3075 0.8723 0.2508; neighbours 6 O at 1.84–2.25 Å
Nb ×4 at 0.4114 0.8765 0.7238; neighbours 6 O at 1.82–2.30 Å
Volume 149.0 Å³ per formula unit, formation energy -35.32 eV per formula unit

---

### Sr2Nb5O9
Space group P4/mmm (No. 123), 16 atoms in the conventional cell
Cell: a = 4.132 Å, c = 11.960 Å
Sr ×2 at 0.0000 0.0000 0.1697; neighbours 12 O at 2.76–2.92 Å
Nb ×2 at 0.5000 0.5000 0.3356; neighbours 5 O at 2.07–2.09 Å, 4 Nb at 2.85 Å
Nb ×2 at 0.5000 0.0000 0.5000; neighbours 4 O at 2.07–2.13 Å, 4 Nb at 2.85 Å
Nb ×1 at 0.5000 0.5000 0.0000; neighbours 6 O at 1.93–2.07 Å
O ×1 at 0.0000 0.0000 0.5000; neighbours 4 Nb at 2.07 Å
O ×4 at 0.0000 0.5000 0.6778; neighbours 3 Nb at 2.07–2.13 Å, 2 Sr at 2.76 Å
O ×2 at 0.5000 0.5000 0.8390; neighbours 2 Nb at 1.93–2.09 Å, 4 Sr at 2.92 Å
O ×2 at 0.5000 0.0000 0.0000; neighbours 2 Nb at 2.07 Å, 4 Sr at 2.90 Å
Volume 204.2 Å³ per formula unit, formation energy -44.59 eV per formula unit

---

### Sr5Nb4O15
Space group P-3c1 (No. 165), 48 atoms in the conventional cell
Cell: a = 5.641 Å, c = 22.806 Å
Sr ×4 at 0.3333 0.6667 0.1420; neighbours 12 O at 2.58–3.09 Å
Sr ×4 at 0.3333 0.6667 0.4697; neighbours 12 O at 2.53–3.27 Å
Sr ×2 at 0.0000 0.0000 0.2500; neighbours 12 O at 2.58–3.06 Å
Nb ×4 at 0.3333 0.6667 0.3030; neighbours 6 O at 1.93–2.04 Å
Nb ×4 at 0.0000 0.0000 0.0902; neighbours 6 O at 1.85–2.19 Å
O ×12 at 0.1046 0.7711 0.5553; neighbours 1 Nb at 1.85 Å, 4 Sr at 2.53–3.22 Å
O ×12 at 0.1202 0.7885 0.3462; neighbours 2 Nb at 1.93–2.19 Å, 4 Sr at 2.58–3.27 Å
O ×6 at 0.0000 0.5428 0.7500; neighbours 2 Nb at 2.04 Å, 4 Sr at 2.58–3.06 Å
Volume 314.2 Å³ per formula unit, formation energy -77.63 eV per formula unit
Same arrangement of atoms: Sr5Ta4O15

---

### Sr5Nb5O17
Space group Pnnm (No. 58), 54 atoms in the conventional cell
Cell: a = 5.655 Å, b = 32.304 Å, c = 3.983 Å
Sr ×4 at 0.4277 0.2851 0.5000; neighbours 7 O at 2.45–2.86 Å
Sr ×2 at 0.0000 0.0000 0.0000; neighbours 12 O at 2.63–2.98 Å
Sr ×4 at 0.4996 0.0890 0.0000; neighbours 12 O at 2.51–3.05 Å
Nb ×2 at 0.5000 0.0000 0.5000; neighbours 6 O at 1.97–2.03 Å
Nb ×4 at 0.4614 0.1774 0.5000; neighbours 6 O at 1.81–2.29 Å
Nb ×4 at 0.9928 0.0907 0.5000; neighbours 6 O at 1.84–2.18 Å
O ×4 at 0.7784 0.9635 0.5000; neighbours 2 Nb at 1.97–2.18 Å, 4 Sr at 2.63–3.05 Å
O ×4 at 0.7254 0.0488 0.5000; neighbours 2 Nb at 2.03 Å, 4 Sr at 2.70–2.98 Å
O ×2 at 0.5000 0.0000 0.0000; neighbours 2 Nb at 1.99 Å, 4 Sr at 2.83–2.87 Å
O ×4 at 0.6968 0.2910 0.0000; neighbours 1 Nb at 1.81 Å, 3 Sr at 2.51–2.78 Å
O ×4 at 0.7959 0.3798 0.0000; neighbours 2 Nb at 1.96–2.07 Å, 2 Sr at 2.51 Å
O ×4 at 0.2793 0.3665 0.0000; neighbours 2 Nb at 1.84–2.29 Å, 2 Sr at 2.92 Å
O ×4 at 0.6770 0.2208 0.5000; neighbours 1 Nb at 1.86 Å, 3 Sr at 2.45–2.51 Å
O ×4 at 0.4960 0.1690 0.0000; neighbours 2 Nb at 2.02 Å, 2 Sr at 2.59–2.86 Å
O ×4 at 0.0113 0.0834 0.0000; neighbours 2 Nb at 2.01 Å, 3 Sr at 2.69–2.90 Å
Volume 363.8 Å³ per formula unit, formation energy -86.22 eV per formula unit